Relaxed crystal structures (computed, ±0.7 kcal/mol per atom)

Li2FeCPO7
Space group P2_1/c (No. 14), 48 atoms in the conventional cell
Cell: a = 9.162 Å, b = 6.353 Å, c = 10.005 Å, β = 116.78 °
Li ×4 at 0.5972 0.2673 0.4508; neighbours 4 O at 1.90–2.17 Å
Li ×4 at 0.7711 0.4723 0.2749; neighbours 5 O at 1.94–2.26 Å
Fe ×4 at 0.8289 0.7460 0.0611; neighbours 6 O at 1.94–2.12 Å
P ×4 at 0.9162 0.2379 0.0765; neighbours 4 O at 1.52–1.54 Å
C ×4 at 0.5481 0.7698 0.3546; neighbours 3 O at 1.25–1.30 Å
O ×4 at 0.5745 0.7303 0.9938; neighbours 1 C at 1.30 Å, 1 Li at 1.90 Å, 1 Fe at 2.12 Å
O ×4 at 0.5904 0.2939 0.2538; neighbours 1 C at 1.25 Å, 2 Li at 1.94 Å
O ×4 at 0.6785 0.7459 0.3367; neighbours 1 C at 1.29 Å, 1 Fe at 2.04 Å, 1 Li at 2.14 Å
O ×4 at 0.8001 0.0530 0.0559; neighbours 1 P at 1.53 Å, 1 Fe at 1.97 Å, 1 Li at 2.03 Å
O ×4 at 0.8111 0.4297 0.0694; neighbours 1 P at 1.53 Å, 1 Fe at 2.02 Å, 2 Li at 2.17–2.26 Å
O ×4 at 0.9276 0.7211 0.2780; neighbours 1 P at 1.52 Å, 1 Fe at 1.94 Å, 1 Li at 2.13 Å
O ×4 at 0.9611 0.2646 0.4454; neighbours 1 P at 1.54 Å, 1 Fe at 1.96 Å, 1 Li at 2.24 Å
Volume 130.0 Å³ per formula unit, formation energy -596 kcal/mol

Li2FeCPO7
Space group P1 (No. 1), 48 atoms in the conventional cell
Cell: a = 4.961 Å, b = 6.322 Å, c = 16.592 Å, α = 92.26 °, β = 97.16 °, γ = 91.44 °
Li ×1 at 0.7896 0.6454 0.9586; neighbours 4 O at 1.90–2.44 Å
Li ×1 at 0.2825 0.9111 0.8683; neighbours 4 O at 1.95–2.02 Å
Li ×1 at 0.7110 0.0934 0.6295; neighbours 4 O at 1.95–2.01 Å
Li ×1 at 0.1979 0.3521 0.5420; neighbours 4 O at 1.90–2.34 Å
Li ×1 at 0.8248 0.7849 0.4525; neighbours 4 O at 1.92–2.14 Å
Li ×1 at 0.2823 0.5521 0.3653; neighbours 5 O at 2.03–2.19 Å
Li ×1 at 0.7234 0.0384 0.1330; neighbours 5 O at 1.97–2.48 Å
Li ×1 at 0.1962 0.2626 0.0456; neighbours 4 O at 1.90–2.36 Å
Fe ×1 at 0.8010 0.2470 0.8320; neighbours 6 O at 1.91–2.14 Å
Fe ×1 at 0.1937 0.7537 0.6661; neighbours 6 O at 1.92–2.13 Å
Fe ×1 at 0.7984 0.2467 0.3358; neighbours 6 O at 1.93–2.11 Å
Fe ×1 at 0.2032 0.7316 0.1667; neighbours 6 O at 1.91–2.12 Å
P ×1 at 0.7395 0.7437 0.7899; neighbours 4 O at 1.51–1.55 Å
P ×1 at 0.2554 0.2557 0.7092; neighbours 4 O at 1.51–1.55 Å
P ×1 at 0.7458 0.7419 0.2942; neighbours 4 O at 1.51–1.54 Å
P ×1 at 0.2583 0.2433 0.2071; neighbours 4 O at 1.51–1.54 Å
C ×1 at 0.6541 0.2103 0.9706; neighbours 3 O at 1.26–1.31 Å
C ×1 at 0.3536 0.7679 0.5278; neighbours 3 O at 1.26–1.31 Å
C ×1 at 0.6570 0.2737 0.4737; neighbours 3 O at 1.25–1.30 Å
C ×1 at 0.3365 0.7524 0.0282; neighbours 3 O at 1.25–1.30 Å
O ×1 at 0.9015 0.2711 0.9611; neighbours 1 C at 1.31 Å, 2 Li at 1.90–2.44 Å, 1 Fe at 2.14 Å
O ×1 at 0.4191 0.7427 0.9599; neighbours 1 C at 1.25 Å, 2 Li at 1.95 Å
O ×1 at 0.4985 0.1715 0.9035; neighbours 1 C at 1.28 Å, 1 Li at 1.97 Å, 1 Fe at 2.08 Å
O ×1 at 0.8872 0.9343 0.8391; neighbours 1 P at 1.54 Å, 1 Li at 1.97 Å, 1 Fe at 2.04 Å
O ×1 at 0.7617 0.5565 0.8462; neighbours 1 P at 1.53 Å, 1 Li at 1.91 Å, 1 Fe at 1.98 Å
O ×1 at 0.1310 0.2989 0.7867; neighbours 1 P at 1.51 Å, 1 Fe at 1.91 Å
O ×1 at 0.4350 0.7911 0.7694; neighbours 1 P at 1.55 Å, 1 Fe at 1.97 Å, 1 Li at 2.02 Å
O ×1 at 0.5600 0.2080 0.7290; neighbours 1 P at 1.55 Å, 1 Fe at 1.96 Å, 1 Li at 2.01 Å
O ×1 at 0.8654 0.6990 0.7127; neighbours 1 P at 1.51 Å, 1 Fe at 1.92 Å
O ×1 at 0.2324 0.4438 0.6537; neighbours 1 P at 1.53 Å, 1 Li at 1.91 Å, 1 Fe at 1.98 Å
O ×1 at 0.1068 0.0656 0.6596; neighbours 1 P at 1.55 Å, 1 Li at 1.98 Å, 1 Fe at 2.03 Å
O ×1 at 0.4995 0.8328 0.5939; neighbours 1 C at 1.28 Å, 1 Li at 1.96 Å, 1 Fe at 2.11 Å
O ×1 at 0.5746 0.2740 0.5420; neighbours 1 C at 1.25 Å, 2 Li at 1.94 Å
O ×1 at 0.1031 0.7122 0.5374; neighbours 1 C at 1.31 Å, 2 Li at 1.92–2.34 Å, 1 Fe at 2.13 Å
O ×1 at 0.9096 0.2477 0.4628; neighbours 1 C at 1.30 Å, 1 Li at 1.90 Å, 1 Fe at 2.11 Å
O ×1 at 0.4404 0.7492 0.4601; neighbours 1 C at 1.26 Å, 2 Li at 1.93–2.03 Å
O ×1 at 0.4956 0.2961 0.4072; neighbours 1 C at 1.30 Å, 1 Fe at 2.05 Å, 1 Li at 2.05 Å
O ×1 at 0.8176 0.9439 0.3472; neighbours 1 P at 1.53 Å, 1 Fe at 1.93 Å, 1 Li at 2.05 Å
O ×1 at 0.8504 0.5684 0.3518; neighbours 1 P at 1.54 Å, 1 Fe at 2.05 Å, 2 Li at 2.13 Å
O ×1 at 0.1250 0.2859 0.2832; neighbours 1 P at 1.51 Å, 1 Fe at 1.95 Å, 1 Li at 2.19 Å
O ×1 at 0.4352 0.7147 0.2726; neighbours 1 P at 1.54 Å, 1 Fe at 1.99 Å, 1 Li at 2.09 Å
O ×1 at 0.5645 0.2096 0.2303; neighbours 1 P at 1.54 Å, 1 Fe at 1.98 Å, 1 Li at 2.15 Å
O ×1 at 0.8762 0.7369 0.2167; neighbours 1 P at 1.51 Å, 1 Fe at 1.91 Å, 1 Li at 2.48 Å
O ×1 at 0.2144 0.4247 0.1485; neighbours 1 P at 1.54 Å, 1 Li at 1.95 Å, 1 Fe at 1.96 Å
O ×1 at 0.1328 0.0492 0.1559; neighbours 1 P at 1.54 Å, 2 Li at 2.02–2.36 Å, 1 Fe at 2.06 Å
O ×1 at 0.5008 0.7809 0.0952; neighbours 1 C at 1.30 Å, 1 Li at 1.98 Å, 1 Fe at 2.03 Å
O ×1 at 0.5740 0.1993 0.0393; neighbours 1 C at 1.26 Å, 2 Li at 1.94–1.97 Å
O ×1 at 0.0833 0.7280 0.0392; neighbours 1 C at 1.30 Å, 1 Li at 1.90 Å, 1 Fe at 2.12 Å
Volume 128.9 Å³ per formula unit, formation energy -599 kcal/mol